## Polymorphs of Na3ZnGeP3O12 (calculated, ±3 kcal/mol)

1) Cc, 227.8 Å³ per formula unit, energy above the lowest 1.3 kcal/mol; a = 14.886 Å, b = 8.665 Å, c = 8.582 Å, β = 124.6 °
   Na: 6 to 9 O at 2.27–3.04 Å
   Zn: 6 O at 1.91–2.16 Å
   Ge: 6 O at 1.85–1.97 Å
   P: 4 O at 1.48–1.59 Å
   O: 1 P at 1.48–1.59 Å, 0 to 1 Zn at 1.91–2.16 Å, 0 to 3 Na at 2.27–3.04 Å, 0 to 1 Ge at 1.85–1.97 Å
2) Cc, 225.7 Å³ per formula unit, energy above the lowest 0.0 kcal/mol; a = 14.970 Å, b = 8.608 Å, c = 21.019 Å, β = 90.7 °
   Na: 6 to 9 O at 2.21–3.04 Å
   Zn: 6 O at 1.90–2.23 Å
   Ge: 6 O at 1.85–2.02 Å
   P: 4 O at 1.48–1.59 Å
   O: 1 P at 1.48–1.59 Å, 0 to 1 Zn at 1.90–2.23 Å, 1 to 3 Na at 2.21–3.04 Å, 0 to 1 Ge at 1.85–2.02 Å


## Polymorphs of Na3ZnHfP3O12 (±13 kJ/mol)

a) Cc, 250.3 Å³ per formula unit, relative energy 11.3 kJ/mol; a = 15.410 Å, b = 8.882 Å, c = 21.944 Å, β = 90.3 °
   Na: 6 to 8 O at 2.27–3.04 Å
   Hf: 6 O at 1.99–2.14 Å
   Zn: 6 O at 1.94–2.28 Å
   P: 4 O at 1.49–1.57 Å
   O: 1 P at 1.49–1.57 Å, 0 to 1 Zn at 1.94–2.28 Å, 0 to 3 Na at 2.27–3.04 Å, 0 to 1 Hf at 1.99–2.14 Å
b) Cc, 255.4 Å³ per formula unit, relative energy 0.0 kJ/mol; a = 15.290 Å, b = 8.872 Å, c = 9.015 Å, β = 123.3 °
   Na: 5 to 8 O at 2.28–2.77 Å
   Hf: 6 O at 2.03–2.10 Å
   Zn: 6 O at 1.98–2.18 Å
   P: 4 O at 1.50–1.56 Å
   O: 1 P at 1.50–1.56 Å, 0 to 1 Zn at 1.98–2.18 Å, 1 to 2 Na at 2.28–2.77 Å, 0 to 1 Hf at 2.03–2.10 Å